Relaxed crystal structures (calculated, ±0.05 eV per atom)

### Ba5Ga6H2
Space group P-3c1 (No. 165), 26 atoms in the conventional cell
Cell: a = 7.727 Å, c = 14.293 Å
Ba ×6 at 0.3585 0.3585 0.7500; neighbours 2 H at 2.58 Å, 6 Ga at 3.36–4.20 Å, 2 Ba at 4.15 Å
Ba ×4 at 0.3333 0.6667 0.5175; neighbours 1 H at 2.64 Å, 6 Ga at 3.40–3.42 Å, 3 Ba at 4.15 Å
Ga ×12 at 0.8072 0.7907 0.5781; neighbours 4 Ga at 2.70–2.72 Å, 5 Ba at 3.36–4.20 Å
H ×4 at 0.6667 0.3333 0.7979; neighbours 4 Ba at 2.58–2.64 Å
Volume 369.5 Å³ per formula unit, formation energy -7.14 eV per formula unit

### Li2CrCl4
Space group P1 (No. 1), 28 atoms in the conventional cell
Cell: a = 7.113 Å, b = 7.233 Å, c = 12.520 Å, α = 76.49 °, β = 74.21 °, γ = 61.84 °
Li ×1 at 0.1503 0.1865 0.9484; neighbours 4 Cl at 2.31–2.39 Å
Li ×1 at 0.7491 0.7465 0.2512; neighbours 6 Cl at 2.49–2.65 Å
Li ×1 at 0.0435 0.4907 0.4954; neighbours 5 Cl at 2.46–2.70 Å
Li ×1 at 0.7390 0.7793 0.7440; neighbours 6 Cl at 2.44–2.72 Å
Li ×1 at 0.2623 0.7484 0.2490; neighbours 6 Cl at 2.45–2.70 Å
Li ×1 at 0.4976 0.0191 0.4872; neighbours 5 Cl at 2.45–2.59 Å
Li ×1 at 0.0153 0.9907 0.4987; neighbours 6 Cl at 2.46–2.70 Å
Li ×1 at 0.2649 0.2331 0.2498; neighbours 6 Cl at 2.46–2.54 Å
Cr ×1 at 0.7390 0.2543 0.7451; neighbours 6 Cl at 2.38–2.71 Å
Cr ×1 at 0.2356 0.7627 0.7469; neighbours 6 Cl at 2.38–2.77 Å
Cr ×1 at 0.4833 0.5009 0.0089; neighbours 6 Cl at 2.37–2.78 Å
Cr ×1 at 0.7601 0.2456 0.2498; neighbours 6 Cl at 2.39–2.86 Å
Cl ×1 at 0.3518 0.3887 0.8889; neighbours 1 Li at 2.37 Å, 3 Cr at 2.42–2.76 Å
Cl ×1 at 0.6068 0.6095 0.6394; neighbours 2 Cr at 2.45 Å, 1 Li at 2.57 Å
Cl ×1 at 0.8272 0.3992 0.8728; neighbours 2 Li at 2.39–2.72 Å, 2 Cr at 2.45 Å
Cl ×1 at 0.3676 0.8758 0.8646; neighbours 2 Li at 2.34–2.52 Å, 2 Cr at 2.40–2.78 Å
Cl ×1 at 0.8853 0.8448 0.3864; neighbours 5 Li at 2.48–2.63 Å, 1 Cr at 2.86 Å
Cl ×1 at 0.1095 0.6445 0.6305; neighbours 1 Cr at 2.38 Å, 3 Li at 2.47–2.56 Å
Cl ×1 at 0.8739 0.9127 0.8552; neighbours 2 Cr at 2.41 Å, 1 Li at 2.45 Å
Cl ×1 at 0.6411 0.1175 0.6243; neighbours 1 Cr at 2.38 Å, 3 Li at 2.44–2.59 Å
Cl ×1 at 0.1190 0.1064 0.1404; neighbours 3 Li at 2.31–2.49 Å, 1 Cr at 2.39 Å
Cl ×1 at 0.3802 0.8804 0.3702; neighbours 5 Li at 2.45–2.52 Å
Cl ×1 at 0.8866 0.3657 0.3669; neighbours 1 Cr at 2.40 Å, 4 Li at 2.53–2.70 Å
Cl ×1 at 0.1338 0.1429 0.6092; neighbours 3 Li at 2.46 Å, 2 Cr at 2.71–2.77 Å
Cl ×1 at 0.6416 0.1114 0.1372; neighbours 2 Cr at 2.39–2.77 Å, 2 Li at 2.50–2.55 Å
Cl ×1 at 0.4036 0.3623 0.3701; neighbours 1 Cr at 2.43 Å, 4 Li at 2.45–2.70 Å
Cl ×1 at 0.1478 0.5974 0.1371; neighbours 1 Cr at 2.37 Å, 3 Li at 2.45–2.62 Å
Cl ×1 at 0.6218 0.6206 0.1200; neighbours 2 Cr at 2.40–2.69 Å, 2 Li at 2.49–2.58 Å
Volume 135.6 Å³ per formula unit, formation energy -12.52 eV per formula unit


Relaxed crystal structures (±5 kJ/mol per atom)

### NaCu2H3O10
Space group P1 (No. 1), 16 atoms in the conventional cell
Cell: a = 5.695 Å, b = 6.279 Å, c = 6.295 Å, α = 82.15 °, β = 63.64 °, γ = 65.56 °
Na ×1 at 0.5956 0.2178 0.0601
Cu ×1 at 0.0294 0.4971 0.9802
Cu ×1 at 0.5450 0.4807 0.4866
H ×1 at 0.6996 0.6621 0.6807
H ×1 at 0.3089 0.2344 0.5737
H ×1 at 0.9876 0.5047 0.4799
O ×1 at 0.0441 0.1016 0.2619
O ×1 at 0.0612 0.8540 0.6790
O ×1 at 0.7831 0.6028 0.5171
O ×1 at 0.3230 0.3541 0.4601
O ×1 at 0.2125 0.1972 0.0450
O ×1 at 0.8497 0.7842 0.8780
O ×1 at 0.0197 0.0639 0.7147
O ×1 at 0.9729 0.9579 0.2107
O ×1 at 0.6732 0.5159 0.1674
O ×1 at 0.3944 0.4715 0.8052
Volume 183.3 Å³ per formula unit, formation energy -717 kJ/mol

### Th2CuTe6
Space group Pm (No. 6), 9 atoms in the conventional cell
Cell: a = 6.128 Å, b = 4.340 Å, c = 10.446 Å, β = 98.61 °
Th ×1 at 0.2966 0.0000 0.6655
Th ×1 at 0.7113 0.5000 0.3343
Cu ×1 at 0.4040 0.5000 0.0375
Te ×1 at 0.2380 0.5000 0.4414
Te ×1 at 0.7691 0.0000 0.5572
Te ×1 at 0.0890 0.5000 0.8371
Te ×1 at 0.8996 0.0000 0.1590
Te ×1 at 0.5954 0.5000 0.8328
Te ×1 at 0.3928 0.0000 0.1689
Volume 274.7 Å³ per formula unit, formation energy -899 kJ/mol

### Ti9O10
Space group P-1 (No. 2), 19 atoms in the conventional cell
Cell: a = 4.394 Å, b = 5.463 Å, c = 8.951 Å, α = 98.45 °, β = 90.35 °, γ = 112.23 °
Ti ×2 at 0.7949 0.9658 0.3989
Ti ×2 at 0.3649 0.2881 0.2278
Ti ×1 at 0.0000 0.5000 0.5000
Ti ×2 at 0.2708 0.0159 0.9115
Ti ×2 at 0.9256 0.3416 0.8394
O ×2 at 0.7948 0.2802 0.2824
O ×2 at 0.2120 0.8129 0.3916
O ×2 at 0.2621 0.2794 0.4410
O ×2 at 0.4031 0.3204 0.7904
O ×2 at 0.8792 0.7023 0.9595
Volume 196.3 Å³ per formula unit, formation energy -4891 kJ/mol

### CrTiS4
Space group Imma (No. 74), 24 atoms in the conventional cell
Cell: a = 6.783 Å, b = 6.798 Å, c = 9.351 Å
Ti ×4 at 0.7500 0.2500 0.7500
Cr ×4 at 0.5000 0.5000 0.5000
S ×8 at 0.5000 0.9986 0.7529
S ×8 at 0.7583 0.2500 0.0061
Volume 107.8 Å³ per formula unit, formation energy -571 kJ/mol

### ZrRh2Cd
Space group Fm-3m (No. 225), 16 atoms in the conventional cell
Cell: a = 6.396 Å
Zr ×4 at 0.0000 0.0000 0.0000
Cd ×4 at 0.5000 0.0000 0.0000
Rh ×8 at 0.7500 0.2500 0.7500
Volume 65.4 Å³ per formula unit, formation energy -271 kJ/mol
Same arrangement of atoms: V2MnOs, Ti2VIr, Li2PdPb, RbNa2Bi

### LiNiPO4
Space group Fdd2 (No. 43), 56 atoms in the conventional cell
Cell: a = 5.516 Å, b = 10.947 Å, c = 9.140 Å
Li ×8 at 0.5000 0.5000 0.4394
Ni ×8 at 0.2500 0.2500 0.0633
P ×8 at 0.5000 0.5000 0.1287
O ×16 at 0.3260 0.5719 0.2264
O ×16 at 0.1427 0.5814 0.5206
Volume 69.0 Å³ per formula unit, formation energy -1501 kJ/mol

### FeH2P3O10
Space group P2_1/c (No. 14), 64 atoms in the conventional cell
Cell: a = 7.345 Å, b = 8.775 Å, c = 12.324 Å, β = 113.12 °
Fe ×4 at 0.2517 0.5704 0.7066
P ×4 at 0.3511 0.6055 0.1317
P ×4 at 0.1447 0.6060 0.2917
P ×4 at 0.7892 0.6212 0.5223
H ×4 at 0.2197 0.6411 0.9414
H ×4 at 0.7531 0.8248 0.6098
O ×4 at 0.2278 0.5365 0.2028
O ×4 at 0.2009 0.5814 0.0037
O ×4 at 0.2618 0.9818 0.9097
O ×4 at 0.4713 0.4940 0.8422
O ×4 at 0.3971 0.7304 0.6647
O ×4 at 0.0086 0.8558 0.0753
O ×4 at 0.2011 0.7295 0.8143
O ×4 at 0.9278 0.9278 0.7475
O ×4 at 0.6965 0.9181 0.8944
O ×4 at 0.6775 0.7604 0.5425
Volume 182.6 Å³ per formula unit, formation energy -3274 kJ/mol

### Mg6FeSiO8
Space group Cm (No. 8), 32 atoms in the conventional cell
Cell: a = 6.016 Å, b = 6.220 Å, c = 8.350 Å, β = 90.02 °
Mg ×2 at 0.5070 0.0000 1.0000
Mg ×2 at 0.5303 0.0000 0.4998
Mg ×4 at 0.2562 0.2496 0.2492
Mg ×4 at 0.2553 0.2495 0.7515
Fe ×2 at 0.0080 0.0000 0.9995
Si ×2 at 0.0042 0.0000 0.5104
O ×2 at 0.0108 0.0000 0.2375
O ×2 at 0.0099 0.0000 0.7517
O ×2 at 0.5068 0.0000 0.2533
O ×2 at 0.5063 0.0000 0.7468
O ×4 at 0.2578 0.2512 0.9975
O ×4 at 0.6890 0.7004 0.5022
Volume 156.2 Å³ per formula unit, formation energy -4027 kJ/mol